Crystal structures (calculated, ±0.05 eV/atom)

Y4Rh9Si5
Space group R-3m (No. 166), 54 atoms in the conventional cell
Cell: a = 5.481 Å, c = 33.299 Å
Y ×6 at 0.3333 0.6667 0.6157; neighbours 6 Si at 3.17 Å, 12 Rh at 3.22–3.34 Å, 2 Y at 3.25–3.40 Å
Y ×6 at 0.3333 0.6667 0.5180; neighbours 9 Rh at 2.99–3.05 Å, 3 Si at 3.22 Å, 4 Y at 3.25–3.38 Å
Si ×6 at 0.6667 0.3333 0.6117; neighbours 6 Rh at 2.38–2.42 Å, 3 Y at 3.17 Å
Si ×3 at 0.0000 0.0000 0.5000; neighbours 6 Rh at 2.50 Å, 6 Y at 3.22 Å
Si ×6 at 0.0000 0.0000 0.3883; neighbours 6 Rh at 2.38–2.42 Å, 3 Y at 3.17 Å
Rh ×18 at 0.1666 0.3332 0.4418; neighbours 3 Si at 2.38–2.50 Å, 4 Rh at 2.74 Å, 5 Y at 2.99–3.34 Å
Rh ×9 at 0.8333 0.1667 0.6667; neighbours 4 Si at 2.42 Å, 4 Rh at 2.74 Å, 4 Y at 3.22 Å
Volume 288.8 Å³ per formula unit, formation energy -1.034 eV/atom

---

Rh2ZnSi
Space group Fm-3m (No. 225), 16 atoms in the conventional cell
Cell: a = 5.881 Å
Zn ×4 at 0.5000 0.5000 0.5000; neighbours 8 Rh at 2.55 Å
Si ×4 at 0.0000 0.0000 0.0000; neighbours 8 Rh at 2.55 Å
Rh ×8 at 0.7500 0.7500 0.7500; neighbours 4 Zn at 2.55 Å, 4 Si at 2.55 Å, 6 Rh at 2.94 Å
Volume 50.9 Å³ per formula unit, formation energy -0.686 eV/atom

---

Sm3Rh2
Space group R-3 (No. 148), 45 atoms in the conventional cell
Cell: a = 8.643 Å, c = 16.458 Å
Sm ×18 at 0.4217 0.3457 0.2402; neighbours 5 Rh at 2.83–3.19 Å, 11 Sm at 3.44–4.03 Å
Sm ×6 at 0.3333 0.6667 0.3700; neighbours 6 Rh at 2.85–3.07 Å, 10 Sm at 3.35–3.99 Å
Sm ×3 at 0.3333 0.6667 0.1667; neighbours 6 Rh at 2.99 Å, 8 Sm at 3.35–3.44 Å
Rh ×18 at 0.2830 0.9305 0.2639; neighbours 8 Sm at 2.83–3.19 Å, 1 Rh at 2.95 Å
Volume 118.3 Å³ per formula unit, formation energy -0.664 eV/atom

---

SmRh3
Space group P6_3/mmc (No. 194), 24 atoms in the conventional cell
Cell: a = 5.233 Å, c = 17.370 Å
Sm ×4 at 0.3333 0.6667 0.9583; neighbours 12 Rh at 3.00–3.29 Å, 4 Sm at 3.35–3.62 Å
Sm ×2 at 0.3333 0.6667 0.7500; neighbours 18 Rh at 3.02–3.38 Å, 2 Sm at 3.62 Å
Rh ×12 at 0.1671 0.8329 0.3735; neighbours 7 Rh at 2.61–2.67 Å, 5 Sm at 3.00–3.38 Å
Rh ×2 at 0.3333 0.6667 0.2500; neighbours 9 Rh at 2.62–3.02 Å, 3 Sm at 3.02 Å
Rh ×2 at 0.0000 0.0000 0.2500; neighbours 9 Rh at 2.63–3.02 Å, 3 Sm at 3.02 Å
Rh ×2 at 0.0000 0.0000 0.5000; neighbours 6 Rh at 2.67 Å, 6 Sm at 3.11 Å
Volume 68.7 Å³ per formula unit, formation energy -0.511 eV/atom